## Crystal structures (computed, from a machine-learned potential, ±0.05 eV/atom)

Rb2KMoF6
Space group Fm-3m (No. 225), 40 atoms in the conventional cell
Cell: a = 9.001 Å
K ×4 at 0.5000 0.0000 0.0000; neighbours 6 F at 2.46 Å
Rb ×8 at 0.2500 0.7500 0.7500; neighbours 12 F at 3.19 Å
Mo ×4 at 0.5000 0.0000 0.5000; neighbours 6 F at 2.04 Å
F ×24 at 0.5000 0.7738 0.5000; neighbours 1 Mo at 2.04 Å, 1 K at 2.46 Å, 4 Rb at 3.19 Å
Volume 182.3 Å³ per formula unit, formation energy -2.838 eV/atom
Same arrangement of atoms: Ba2SrFeO6, Rb2CuNdBr6, Ca2TbSbO6, Cs2KTlCl6

---

WCu3
Space group Fm-3m (No. 225), 16 atoms in the conventional cell
Cell: a = 5.874 Å
Cu ×8 at 0.7500 0.7500 0.7500; neighbours 4 W at 2.54 Å, 10 Cu at 2.54–2.94 Å
Cu ×4 at 0.0000 0.0000 0.0000; neighbours 8 Cu at 2.54 Å, 6 W at 2.94 Å
W ×4 at 0.0000 0.5000 0.0000; neighbours 14 Cu at 2.54–2.94 Å
Volume 50.7 Å³ per formula unit, formation energy 0.488 eV/atom
Same arrangement of atoms: Rb3Tb, KSr3, Tm3V, Cs3Sb

---

NdCo2P2
Space group I4/mmm (No. 139), 10 atoms in the conventional cell
Cell: a = 3.884 Å, c = 9.564 Å
Nd ×2 at 0.0000 0.0000 0.0000; neighbours 10 P at 3.01–3.54 Å, 8 Co at 3.08 Å, 4 Nd at 3.88 Å
Co ×4 at 0.0000 0.5000 0.2500; neighbours 4 P at 2.26 Å, 4 Co at 2.75 Å, 4 Nd at 3.08 Å
P ×4 at 0.5000 0.5000 0.1298; neighbours 4 Co at 2.26 Å, 1 P at 2.48 Å, 5 Nd at 3.01–3.54 Å
Volume 72.2 Å³ per formula unit, formation energy -1.045 eV/atom
Same arrangement of atoms: SrRh2Ge2, YRu2P2, PrNi2Ge2, NdFe2Si2

---

KEuNb2O6
Space group Fm-3m (No. 225), 40 atoms in the conventional cell
Cell: a = 7.991 Å
K ×4 at 0.5000 0.5000 0.5000; neighbours 12 O at 2.83 Å
Eu ×4 at 0.0000 0.0000 0.0000; neighbours 12 O at 2.83 Å
Nb ×8 at 0.7500 0.2500 0.2500; neighbours 6 O at 2.00 Å
O ×24 at 0.7500 0.7500 0.0000; neighbours 2 Nb at 2.00 Å, 2 Eu at 2.83 Å, 2 K at 2.83 Å
Volume 127.5 Å³ per formula unit, formation energy -2.958 eV/atom
Same arrangement of atoms: KPrNb2O6, KNaMg2F6, NaLaHf2O6, KNdNb2O6

---

Li3V2F12
Space group P1 (No. 1), 34 atoms in the conventional cell
Cell: a = 5.414 Å, b = 8.289 Å, c = 8.955 Å, α = 94.77 °, β = 91.58 °, γ = 98.10 °
Li ×1 at 0.9026 0.8752 0.0719; neighbours 4 F at 1.87–1.90 Å
Li ×1 at 0.0783 0.5191 0.4703; neighbours 5 F at 1.93–2.11 Å
Li ×1 at 0.3088 0.0723 0.2590; neighbours 4 F at 1.81–1.94 Å
Li ×1 at 0.3974 0.5798 0.1057; neighbours 6 F at 1.90–2.23 Å
Li ×1 at 0.6409 0.4266 0.8709; neighbours 6 F at 1.84–2.15 Å
Li ×1 at 0.7445 0.0177 0.7907; neighbours 5 F at 1.85–2.33 Å
V ×1 at 0.3233 0.2272 0.6324; neighbours 6 F at 1.74–1.79 Å
V ×1 at 0.1820 0.7268 0.8509; neighbours 6 F at 1.78–1.91 Å
V ×1 at 0.8582 0.2736 0.1252; neighbours 6 F at 1.76–1.93 Å
V ×1 at 0.6323 0.7807 0.3879; neighbours 6 F at 1.70–1.88 Å
F ×1 at 0.1424 0.3952 0.0920; neighbours 1 V at 1.76 Å, 1 Li at 1.90 Å
F ×1 at 0.3350 0.2523 0.8294; neighbours 1 V at 1.76 Å, 1 Li at 2.04 Å
F ×1 at 0.1000 0.3618 0.6167; neighbours 1 V at 1.77 Å, 1 Li at 1.94 Å
F ×1 at 0.8357 0.9595 0.3873; neighbours 1 V at 1.72 Å
F ×1 at 0.1623 0.6904 0.6469; neighbours 1 V at 1.82 Å, 1 Li at 2.03 Å
F ×1 at 0.5559 0.0947 0.6328; neighbours 1 V at 1.78 Å, 1 Li at 1.92 Å
F ×1 at 0.9327 0.8672 0.8608; neighbours 2 Li at 1.85–1.90 Å, 1 V at 1.90 Å
F ×1 at 0.3320 0.2120 0.4326; neighbours 1 V at 1.79 Å, 1 Li at 1.85 Å
F ×1 at 0.5864 0.1307 0.1558; neighbours 1 V at 1.80 Å, 1 Li at 1.81 Å
F ×1 at 0.4249 0.5937 0.8848; neighbours 1 V at 1.87 Å, 2 Li at 1.93–2.00 Å
F ×1 at 0.5669 0.3970 0.6429; neighbours 1 V at 1.78 Å, 1 Li at 2.06 Å
F ×1 at 0.1707 0.7527 0.0645; neighbours 2 Li at 1.88–2.06 Å, 1 V at 1.91 Å
F ×1 at 0.8062 0.2138 0.9170; neighbours 2 Li at 1.88–2.15 Å, 1 V at 1.89 Å
F ×1 at 0.4017 0.5980 0.3557; neighbours 1 V at 1.82 Å, 2 Li at 2.11–2.23 Å
F ×1 at 0.6624 0.4341 0.0931; neighbours 1 V at 1.85 Å, 2 Li at 1.99–2.00 Å
F ×1 at 0.4194 0.8985 0.8559; neighbours 1 V at 1.78 Å, 1 Li at 2.02 Å
F ×1 at 0.6299 0.7809 0.5781; neighbours 1 V at 1.70 Å
F ×1 at 0.0346 0.0892 0.1419; neighbours 2 Li at 1.82–1.87 Å, 1 V at 1.93 Å
F ×1 at 0.3754 0.8910 0.3694; neighbours 1 V at 1.78 Å, 1 Li at 1.94 Å
F ×1 at 0.9093 0.3401 0.3244; neighbours 1 V at 1.82 Å, 1 Li at 1.99 Å
F ×1 at 0.0847 0.0631 0.6381; neighbours 1 V at 1.74 Å, 1 Li at 2.33 Å
F ×1 at 0.8751 0.6601 0.3795; neighbours 1 V at 1.76 Å, 1 Li at 1.93 Å
F ×1 at 0.6455 0.7670 0.1777; neighbours 2 Li at 1.87–1.96 Å, 1 V at 1.88 Å
F ×1 at 0.9425 0.5578 0.8579; neighbours 1 V at 1.78 Å, 1 Li at 1.84 Å
Volume 198.1 Å³ per formula unit, formation energy -2.913 eV/atom

---

Li6MnV3P6O24
Space group C2/c (No. 15), 160 atoms in the conventional cell
Cell: a = 16.417 Å, b = 11.524 Å, c = 11.595 Å, β = 134.52 °
Li ×8 at 0.7346 0.0164 0.3558; neighbours 6 O at 2.20–2.38 Å
Li ×4 at 0.0000 0.6248 0.7500; neighbours 8 O at 2.28–2.43 Å
Li ×8 at 0.8728 0.7658 0.8515; neighbours 6 O at 2.11–2.41 Å
Li ×4 at 0.5000 0.6239 0.7500; neighbours 8 O at 2.24–2.48 Å
Mn ×4 at 0.0000 0.0000 0.0000; neighbours 6 O at 1.92–2.12 Å
V ×4 at 0.7500 0.7500 0.5000; neighbours 6 O at 1.95–2.00 Å
V ×4 at 0.5000 0.0000 0.0000; neighbours 6 O at 1.95–2.01 Å
V ×4 at 0.7500 0.7500 0.0000; neighbours 6 O at 1.98–2.00 Å
P ×8 at 0.8756 0.7531 0.3755; neighbours 4 O at 1.54 Å
P ×4 at 0.5000 0.1273 0.2500; neighbours 4 O at 1.54 Å
P ×4 at 0.0000 0.8770 0.7500; neighbours 4 O at 1.54 Å
P ×8 at 0.7462 0.9959 0.6206; neighbours 4 O at 1.53–1.55 Å
O ×8 at 0.6548 0.9538 0.1121; neighbours 1 P at 1.55 Å, 1 V at 1.95 Å, 1 Li at 2.24 Å
O ×8 at 0.9590 0.6627 0.5070; neighbours 1 P at 1.54 Å, 1 V at 2.01 Å, 2 Li at 2.32–2.43 Å
O ×8 at 0.0491 0.4565 0.7077; neighbours 1 P at 1.54 Å, 1 V at 1.99 Å, 2 Li at 2.23–2.28 Å
O ×8 at 0.7912 0.7997 0.3819; neighbours 1 P at 1.54 Å, 1 V at 1.99 Å, 1 Li at 2.22 Å
O ×8 at 0.6957 0.9053 0.4859; neighbours 1 P at 1.55 Å, 1 V at 1.95 Å, 2 Li at 2.37–2.38 Å
O ×8 at 0.9083 0.7943 0.7062; neighbours 1 P at 1.54 Å, 1 V at 2.00 Å, 2 Li at 2.16–2.30 Å
O ×8 at 0.9550 0.9605 0.6119; neighbours 1 P at 1.54 Å, 1 Mn at 1.94 Å, 1 Li at 2.24 Å
O ×8 at 0.0912 0.7106 0.3887; neighbours 1 P at 1.54 Å, 1 V at 1.99 Å, 1 Li at 2.26 Å
O ×8 at 0.7034 0.7975 0.7966; neighbours 1 P at 1.54 Å, 1 V at 1.98 Å, 2 Li at 2.20–2.41 Å
O ×8 at 0.7950 0.0879 0.5868; neighbours 1 P at 1.54 Å, 1 V at 2.00 Å, 2 Li at 2.26–2.48 Å
O ×8 at 0.8335 0.9435 0.7903; neighbours 1 P at 1.53 Å, 2 Li at 2.11–2.27 Å, 1 Mn at 2.12 Å
O ×8 at 0.9560 0.8478 0.4067; neighbours 1 P at 1.55 Å, 1 Mn at 1.92 Å, 2 Li at 2.37–2.40 Å
Volume 391.0 Å³ per formula unit, formation energy -2.574 eV/atom